Crystal structures (calculated, machine-learned potential, ±0.03 eV per atom)

Li2NiCSO7
Space group P2_1/m (No. 11), 24 atoms in the conventional cell
Cell: a = 4.872 Å, b = 6.305 Å, c = 8.526 Å, β = 94.70 °
Li ×4; neighbours 4 O at 1.97–2.15 Å
Ni ×2; neighbours 6 O at 2.01–2.09 Å
C ×2; neighbours 3 O at 1.26–1.30 Å
S ×2; neighbours 4 O at 1.47 Å
O ×2; neighbours 1 C at 1.26 Å, 2 Li at 1.97 Å
O ×2; neighbours 1 C at 1.30 Å, 2 Li at 2.04 Å, 1 Ni at 2.09 Å
O ×2; neighbours 1 C at 1.30 Å, 1 Ni at 2.05 Å, 2 Li at 2.07 Å
O ×2; neighbours 1 S at 1.47 Å, 1 Ni at 2.04 Å
O ×2; neighbours 1 S at 1.48 Å, 1 Ni at 2.03 Å
O ×4; neighbours 1 S at 1.47 Å, 1 Ni at 2.01 Å, 1 Li at 2.15 Å
Volume 130.5 Å³ per formula unit, formation energy -21.72 eV per formula unit

---

Li6Ni2C4SO16
Space group Fd-3 (No. 203), 232 atoms in the conventional cell
Cell: a = 12.961 Å
Li ×48; neighbours 6 O at 2.05–2.31 Å
Ni ×16; neighbours 6 O at 2.06 Å
C ×32; neighbours 3 O at 1.28 Å
S ×8; neighbours 4 O at 1.48 Å
O ×32; neighbours 1 S at 1.48 Å, 3 Li at 2.31 Å
O ×96; neighbours 1 C at 1.28 Å, 2 Li at 2.05–2.19 Å, 1 Ni at 2.06 Å
Volume 272.1 Å³ per formula unit, formation energy -54.36 eV per formula unit
Same arrangement of atoms: Li6V2B4SO16, Li6Mn2C4SO16, Li6Co2C4SO16, Na6Fe2C4SO16


Crystal structure (±3 kJ/mol per atom)

### LiNiCSO7
Space group P2_1 (No. 4), 22 atoms in the conventional cell
Cell: a = 4.852 Å, b = 6.413 Å, c = 8.208 Å, β = 93.38 °
Li ×2 at 0.7360 0.5173 0.7562; neighbours 6 O at 1.89–2.45 Å
Ni ×2 at 0.2851 0.2491 0.6623; neighbours 6 O at 1.88–2.07 Å
C ×2 at 0.2045 0.2458 0.9400; neighbours 3 O at 1.21–1.31 Å
S ×2 at 0.2261 0.7532 0.5847; neighbours 4 O at 1.45–1.49 Å
O ×2 at 0.8379 0.7181 0.9176; neighbours 1 C at 1.21 Å, 1 Li at 1.89 Å
O ×2 at 0.4461 0.2532 0.8765; neighbours 1 C at 1.31 Å, 1 Ni at 1.88 Å, 1 Li at 2.45 Å
O ×2 at 0.0162 0.2664 0.8196; neighbours 1 C at 1.31 Å, 1 Ni at 1.89 Å, 1 Li at 2.15 Å
O ×2 at 0.2877 0.9347 0.6848; neighbours 1 S at 1.45 Å, 1 Ni at 2.02 Å
O ×2 at 0.3328 0.5694 0.6742; neighbours 1 S at 1.47 Å, 1 Li at 2.06 Å, 1 Ni at 2.07 Å
O ×2 at 0.6515 0.2683 0.5753; neighbours 1 S at 1.48 Å, 1 Ni at 1.96 Å, 1 Li at 2.20 Å
O ×2 at 0.9224 0.7263 0.5505; neighbours 1 S at 1.49 Å, 1 Ni at 1.97 Å, 1 Li at 2.38 Å
Volume 127.5 Å³ per formula unit, formation energy −1617 kJ/mol